Crystal structures (computed, from a machine-learned potential, ±0.03 eV/atom)

### CaBi2O4
Space group P1 (No. 1), 56 atoms in the conventional cell
Cell: a = 6.775 Å, b = 7.001 Å, c = 23.272 Å, α = 82.04 °, β = 89.11 °, γ = 62.65 °
Ca ×1 at 0.6691 0.6866 0.9636; neighbours 5 O at 2.36–2.51 Å
Ca ×1 at 0.1245 0.7602 0.8767; neighbours 6 O at 2.27–2.59 Å
Ca ×1 at 0.8835 0.1911 0.7180; neighbours 4 O at 2.25–2.34 Å
Ca ×1 at 0.3662 0.2555 0.6238; neighbours 6 O at 2.29–2.50 Å
Ca ×1 at 0.6594 0.7112 0.3828; neighbours 5 O at 2.24–2.55 Å
Ca ×1 at 0.5238 0.0202 0.4962; neighbours 6 O at 2.36–2.47 Å
Ca ×1 at 0.8987 0.2619 0.1272; neighbours 6 O at 2.35–2.46 Å
Ca ×1 at 0.7796 0.5062 0.2509; neighbours 6 O at 2.30–2.44 Å
Bi ×1 at 0.6373 0.1994 0.8694; neighbours 4 O at 2.13–2.45 Å
Bi ×1 at 0.2444 0.5510 0.7482; neighbours 4 O at 2.07–2.74 Å
Bi ×1 at 0.0732 0.2857 0.8807; neighbours 5 O at 2.02–2.57 Å
Bi ×1 at 0.1661 0.6666 0.4737; neighbours 3 O at 2.03–2.13 Å
Bi ×1 at 0.8709 0.7324 0.6211; neighbours 6 O at 2.15–2.87 Å
Bi ×1 at 0.6254 0.8096 0.7891; neighbours 5 O at 2.10–2.90 Å
Bi ×1 at 0.4194 0.2059 0.2054; neighbours 4 O at 2.11–2.77 Å
Bi ×1 at 0.3536 0.7774 0.6168; neighbours 5 O at 2.07–2.81 Å
Bi ×1 at 0.1290 0.2562 0.3814; neighbours 5 O at 2.03–2.77 Å
Bi ×1 at 0.8651 0.3244 0.5299; neighbours 4 O at 2.11–2.54 Å
Bi ×1 at 0.6332 0.2254 0.3570; neighbours 4 O at 2.02–2.68 Å
Bi ×1 at 0.8843 0.7694 0.1275; neighbours 5 O at 2.08–2.52 Å
Bi ×1 at 0.4116 0.7099 0.1195; neighbours 5 O at 2.09–2.62 Å
Bi ×1 at 0.0925 0.8260 0.2771; neighbours 3 O at 2.03–2.15 Å
Bi ×1 at 0.0338 0.9867 0.0029; neighbours 5 O at 2.10–2.78 Å
Bi ×1 at 0.4050 0.2545 0.0276; neighbours 4 O at 2.04–2.80 Å
O ×1 at 0.2755 0.9078 0.9404; neighbours 2 Bi at 2.10–2.55 Å, 2 Ca at 2.40 Å
O ×1 at 0.8759 0.0354 0.8089; neighbours 2 Bi at 2.14–2.88 Å, 2 Ca at 2.25–2.30 Å
O ×1 at 0.8151 0.9335 0.9384; neighbours 2 Bi at 2.16–2.31 Å, 2 Ca at 2.36–2.45 Å
O ×1 at 0.8936 0.3130 0.9592; neighbours 2 Bi at 2.13–2.16 Å, 1 Ca at 2.36 Å
O ×1 at 0.4408 0.0755 0.8328; neighbours 3 Bi at 2.10–2.57 Å
O ×1 at 0.5032 0.3925 0.6964; neighbours 2 Bi at 2.07–2.81 Å, 2 Ca at 2.32–2.44 Å
O ×1 at 0.4089 0.6659 0.8062; neighbours 2 Bi at 2.13–2.21 Å, 1 Ca at 2.42 Å
O ×1 at 0.1304 0.5472 0.5584; neighbours 2 Bi at 2.09–2.29 Å, 1 Ca at 2.29 Å
O ×1 at 0.0233 0.4249 0.6767; neighbours 2 Bi at 2.15–2.74 Å, 2 Ca at 2.34–2.47 Å
O ×1 at 0.2740 0.3979 0.9096; neighbours 3 Bi at 2.02–2.80 Å, 1 Ca at 2.27 Å
O ×1 at 0.0957 0.8507 0.6962; neighbours 3 Bi at 2.07–2.77 Å, 1 Ca at 2.27 Å
O ×1 at 0.8235 0.6362 0.8652; neighbours 2 Bi at 2.10–2.23 Å, 2 Ca at 2.51–2.59 Å
O ×1 at 0.8387 0.7955 0.4492; neighbours 1 Bi at 2.03 Å, 2 Ca at 2.28–2.36 Å
O ×1 at 0.6477 0.6893 0.5652; neighbours 3 Bi at 2.16–2.54 Å, 1 Ca at 2.42 Å
O ×1 at 0.6737 0.1666 0.5591; neighbours 2 Bi at 2.11–2.87 Å, 2 Ca at 2.37–2.44 Å
O ×1 at 0.4003 0.2208 0.2954; neighbours 3 Bi at 2.11–2.66 Å
O ×1 at 0.3492 0.9530 0.4196; neighbours 1 Bi at 2.03 Å, 2 Ca at 2.26–2.37 Å
O ×1 at 0.5230 0.8895 0.6649; neighbours 3 Bi at 2.07–2.90 Å, 1 Ca at 2.34 Å
O ×1 at 0.2833 0.3656 0.4413; neighbours 2 Bi at 2.13–2.17 Å, 1 Ca at 2.39 Å
O ×1 at 0.2159 0.0828 0.5617; neighbours 2 Bi at 2.13–2.25 Å, 2 Ca at 2.47–2.50 Å
O ×1 at 0.9120 0.1413 0.3033; neighbours 3 Bi at 2.14–2.77 Å, 1 Ca at 2.43 Å
O ×1 at 0.0702 0.4090 0.1865; neighbours 2 Bi at 2.14–2.45 Å, 2 Ca at 2.35–2.42 Å
O ×1 at 0.8726 0.7155 0.3054; neighbours 1 Bi at 2.03 Å, 2 Ca at 2.30–2.35 Å
O ×1 at 0.6900 0.6214 0.0691; neighbours 2 Bi at 2.09–2.52 Å, 2 Ca at 2.43–2.45 Å
O ×1 at 0.5679 0.4183 0.1846; neighbours 2 Bi at 2.15–2.19 Å, 2 Ca at 2.44–2.46 Å
O ×1 at 0.8425 0.3217 0.4363; neighbours 3 Bi at 2.19–2.68 Å, 1 Ca at 2.55 Å
O ×1 at 0.6159 0.7906 0.1756; neighbours 3 Bi at 2.08–2.77 Å, 1 Ca at 2.31 Å
O ×1 at 0.5485 0.5389 0.3266; neighbours 1 Bi at 2.02 Å, 2 Ca at 2.24–2.30 Å
O ×1 at 0.2713 0.5541 0.0530; neighbours 3 Bi at 2.04–2.78 Å
O ×1 at 0.2087 0.1166 0.0701; neighbours 3 Bi at 2.13–2.62 Å, 1 Ca at 2.35 Å
O ×1 at 0.9733 0.9364 0.1901; neighbours 2 Bi at 2.10–2.24 Å, 1 Ca at 2.37 Å
O ×1 at 0.6862 0.1195 0.0880; neighbours 2 Bi at 2.13–2.25 Å, 1 Ca at 2.35 Å
Volume 121.2 Å³ per formula unit, formation energy -1.721 eV/atom

### CaBiO3
Space group P2_1/c (No. 14), 20 atoms in the conventional cell
Cell: a = 5.713 Å, b = 5.994 Å, c = 10.014 Å, β = 124.46 °
Ca ×4 at 0.7724 0.0586 0.7553; neighbours 8 O at 2.33–3.10 Å
Bi ×2 at 0.0000 0.5000 0.0000; neighbours 6 O at 2.29–2.36 Å
Bi ×2 at 0.5000 0.5000 0.5000; neighbours 6 O at 2.08–2.11 Å
O ×4 at 0.3967 0.5679 0.2658; neighbours 2 Bi at 2.11–2.36 Å, 2 Ca at 2.33–2.40 Å
O ×4 at 0.7527 0.7898 0.5777; neighbours 2 Bi at 2.11–2.33 Å, 3 Ca at 2.35–3.10 Å
O ×4 at 0.1421 0.8194 0.9401; neighbours 2 Bi at 2.08–2.29 Å, 3 Ca at 2.35–2.90 Å
Volume 70.7 Å³ per formula unit, formation energy -1.982 eV/atom

### CaBi2O4
Space group P1 (No. 1), 42 atoms in the conventional cell
Cell: a = 6.654 Å, b = 6.694 Å, c = 18.313 Å, α = 84.99 °, β = 87.62 °, γ = 64.90 °
Ca ×1 at 0.7263 0.6623 0.0410; neighbours 6 O at 2.29–2.65 Å
Ca ×1 at 0.2860 0.2692 0.3471; neighbours 6 O at 2.30–2.61 Å
Ca ×1 at 0.3352 0.3324 0.0047; neighbours 6 O at 2.28–2.46 Å
Ca ×1 at 0.0571 0.9550 0.7053; neighbours 6 O at 2.32–2.49 Å
Ca ×1 at 0.6606 0.6324 0.2941; neighbours 5 O at 2.29–2.66 Å
Ca ×1 at 0.3846 0.3806 0.6370; neighbours 6 O at 2.25–2.99 Å
Bi ×1 at 0.2076 0.6434 0.1461; neighbours 5 O at 2.07–2.73 Å
Bi ×1 at 0.7058 0.1090 0.1470; neighbours 5 O at 2.05–2.88 Å
Bi ×1 at 0.6953 0.3446 0.4594; neighbours 5 O at 2.05–2.79 Å
Bi ×1 at 0.1913 0.1424 0.1792; neighbours 5 O at 2.10–2.42 Å
Bi ×1 at 0.9764 0.0092 0.3293; neighbours 4 O at 2.11–2.32 Å
Bi ×1 at 0.3230 0.9581 0.5461; neighbours 4 O at 2.05–2.81 Å
Bi ×1 at 0.5357 0.0323 0.8383; neighbours 4 O at 2.04–2.32 Å
Bi ×1 at 0.9810 0.6975 0.4887; neighbours 4 O at 2.03–2.36 Å
Bi ×1 at 0.4332 0.5692 0.8179; neighbours 3 O at 2.05–2.11 Å
Bi ×1 at 0.7852 0.5684 0.6541; neighbours 3 O at 2.04–2.14 Å
Bi ×1 at 0.9464 0.5189 0.8526; neighbours 5 O at 2.08–2.83 Å
Bi ×1 at 0.9894 0.0207 0.9525; neighbours 3 O at 2.07–2.11 Å
O ×1 at 0.0637 0.4566 0.1048; neighbours 2 Bi at 2.07–2.25 Å, 2 Ca at 2.37–2.46 Å
O ×1 at 0.3750 0.3036 0.2151; neighbours 3 Bi at 2.10–2.39 Å, 1 Ca at 2.48 Å
O ×1 at 0.4629 0.5324 0.0687; neighbours 2 Bi at 2.09–2.88 Å, 2 Ca at 2.28 Å
O ×1 at 0.4918 0.0231 0.0909; neighbours 2 Bi at 2.08–2.42 Å, 2 Ca at 2.37–2.48 Å
O ×1 at 0.9563 0.3032 0.2671; neighbours 2 Bi at 2.14–2.21 Å, 2 Ca at 2.32–2.61 Å
O ×1 at 0.6268 0.2745 0.3564; neighbours 2 Bi at 2.10–2.32 Å, 2 Ca at 2.30–2.66 Å
O ×1 at 0.8104 0.8282 0.2174; neighbours 2 Bi at 2.05–2.73 Å, 1 Ca at 2.31 Å
O ×1 at 0.9523 0.8964 0.0598; neighbours 3 Bi at 2.11–2.36 Å, 1 Ca at 2.64 Å
O ×1 at 0.0457 0.1305 0.4228; neighbours 3 Bi at 2.11–2.81 Å, 1 Ca at 2.49 Å
O ×1 at 0.0897 0.8454 0.5837; neighbours 2 Bi at 2.07–2.35 Å, 2 Ca at 2.38–2.99 Å
O ×1 at 0.3224 0.9312 0.2900; neighbours 2 Bi at 2.24–2.34 Å, 2 Ca at 2.29–2.49 Å
O ×1 at 0.2725 0.5098 0.4403; neighbours 2 Bi at 2.03–2.58 Å, 1 Ca at 2.42 Å
O ×1 at 0.3582 0.0434 0.6481; neighbours 1 Bi at 2.05 Å, 2 Ca at 2.33–2.49 Å
O ×1 at 0.2891 0.9102 0.8070; neighbours 2 Bi at 2.06–2.23 Å, 1 Ca at 2.39 Å
O ×1 at 0.5493 0.6178 0.5751; neighbours 3 Bi at 2.08–2.79 Å, 1 Ca at 2.46 Å
O ×1 at 0.7560 0.6048 0.4144; neighbours 2 Bi at 2.05–2.36 Å, 1 Ca at 2.29 Å
O ×1 at 0.6684 0.7438 0.9129; neighbours 2 Bi at 2.14–2.16 Å, 1 Ca at 2.37 Å
O ×1 at 0.8251 0.8470 0.7866; neighbours 2 Bi at 2.04–2.25 Å, 1 Ca at 2.39 Å
O ×1 at 0.0355 0.4383 0.5721; neighbours 2 Bi at 2.13 Å, 1 Ca at 2.52 Å
O ×1 at 0.7460 0.2908 0.6910; neighbours 1 Bi at 2.04 Å, 2 Ca at 2.32–2.45 Å
O ×1 at 0.1992 0.5699 0.8990; neighbours 2 Bi at 2.08–2.11 Å, 1 Ca at 2.34 Å
O ×1 at 0.2326 0.5542 0.7383; neighbours 2 Bi at 2.05–2.83 Å, 2 Ca at 2.25–2.46 Å
O ×1 at 0.9977 0.3255 0.9674; neighbours 2 Bi at 2.11–2.33 Å, 2 Ca at 2.39–2.65 Å
O ×1 at 0.6530 0.1738 0.9304; neighbours 2 Bi at 2.07–2.32 Å, 1 Ca at 2.36 Å
Volume 122.6 Å³ per formula unit, formation energy -1.711 eV/atom

### CaBi2O4
Space group P2_1/c (No. 14), 28 atoms in the conventional cell
Cell: a = 3.510 Å, b = 11.283 Å, c = 11.856 Å, β = 103.66 °
Ca ×4 at 0.5363 0.3609 0.7994; neighbours 6 O at 2.26–2.46 Å
Bi ×4 at 0.1938 0.1285 0.5724; neighbours 5 O at 2.13–2.69 Å
Bi ×4 at 0.9071 0.8905 0.1067; neighbours 5 O at 2.06–2.82 Å
O ×4 at 0.5520 0.0185 0.8223; neighbours 2 Bi at 2.15–2.24 Å, 1 Ca at 2.26 Å
O ×4 at 0.7154 0.2676 0.9800; neighbours 4 Bi at 2.13–2.82 Å, 1 Ca at 2.34 Å
O ×4 at 0.1277 0.4662 0.9036; neighbours 2 Bi at 2.20–2.23 Å, 2 Ca at 2.41–2.46 Å
O ×4 at 0.0062 0.2715 0.2581; neighbours 2 Bi at 2.06–2.69 Å, 2 Ca at 2.35 Å
Volume 114.0 Å³ per formula unit, formation energy -1.775 eV/atom

### CaBi2O4
Space group C2/c (No. 15), 112 atoms in the conventional cell
Cell: a = 16.533 Å, b = 11.526 Å, c = 12.163 Å, β = 124.42 °
Ca ×8 at 0.2900 0.7157 0.6652; neighbours 7 O at 2.31–2.72 Å
Ca ×8 at 0.4534 0.6019 0.5804; neighbours 7 O at 2.35–2.63 Å
Bi ×8 at 0.0615 0.5923 0.4406; neighbours 4 O at 2.01–2.31 Å
Bi ×8 at 0.6476 0.5980 0.2708; neighbours 4 O at 2.04–2.42 Å
Bi ×8 at 0.3110 0.0353 0.7143; neighbours 4 O at 2.05–2.31 Å
Bi ×8 at 0.0850 0.7402 0.9845; neighbours 4 O at 2.07–2.33 Å
O ×8 at 0.7759 0.8195 0.3465; neighbours 2 Bi at 2.05–2.24 Å, 1 Ca at 2.38 Å
O ×8 at 0.9374 0.6400 0.8905; neighbours 3 Bi at 2.12–2.33 Å
O ×8 at 0.8009 0.5077 0.8780; neighbours 3 Bi at 2.11–2.42 Å, 1 Ca at 2.72 Å
O ×8 at 0.8970 0.0635 0.7165; neighbours 1 Bi at 2.04 Å, 3 Ca at 2.31–2.36 Å
O ×8 at 0.0050 0.8941 0.9228; neighbours 2 Bi at 2.08–2.28 Å, 2 Ca at 2.50 Å
O ×8 at 0.4342 0.7843 0.8628; neighbours 2 Bi at 2.07–2.26 Å, 2 Ca at 2.37–2.63 Å
O ×8 at 0.6898 0.5891 0.1374; neighbours 2 Bi at 2.10–2.20 Å, 2 Ca at 2.36–2.70 Å
O ×8 at 0.6443 0.7748 0.9499; neighbours 1 Bi at 2.01 Å, 3 Ca at 2.31–2.46 Å
Volume 119.5 Å³ per formula unit, formation energy -1.834 eV/atom

### CaBiO3
Space group P-1 (No. 2), 20 atoms in the conventional cell
Cell: a = 5.838 Å, b = 6.071 Å, c = 8.256 Å, α = 86.91 °, β = 89.90 °, γ = 86.37 °
Ca ×1 at 0.0000 0.5000 0.5000; neighbours 6 O at 2.24–2.48 Å
Ca ×1 at 0.0000 0.5000 0.0000; neighbours 6 O at 2.35 Å
Ca ×1 at 0.5000 0.0000 0.5000; neighbours 6 O at 2.25–2.53 Å
Ca ×1 at 0.5000 0.0000 0.0000; neighbours 6 O at 2.27–2.50 Å
Bi ×2 at 0.9967 0.9604 0.7133; neighbours 6 O at 2.11–2.71 Å
Bi ×2 at 0.4951 0.4567 0.7916; neighbours 6 O at 2.04–2.29 Å
O ×2 at 0.1977 0.4069 0.2436; neighbours 2 Bi at 2.04–2.57 Å, 2 Ca at 2.35–2.48 Å
O ×2 at 0.2322 0.2468 0.8560; neighbours 2 Bi at 2.11–2.61 Å, 2 Ca at 2.35–2.37 Å
O ×2 at 0.1389 0.1479 0.5197; neighbours 2 Bi at 2.11–2.23 Å, 2 Ca at 2.24 Å
O ×2 at 0.3484 0.6709 0.9646; neighbours 2 Bi at 2.13–2.29 Å, 2 Ca at 2.27–2.35 Å
O ×2 at 0.3216 0.6563 0.6164; neighbours 2 Bi at 2.06–2.71 Å, 2 Ca at 2.38–2.53 Å
O ×2 at 0.3410 0.8683 0.2667; neighbours 2 Bi at 2.18–2.21 Å, 2 Ca at 2.34–2.50 Å
Volume 72.9 Å³ per formula unit, formation energy -1.949 eV/atom


CaMnBiO5 polymorphs (±7 meV/atom)

A) Pbca, 114.9 Å³ per formula unit, relative energy 0 meV/atom
   Ca: 7 O at 2.35–2.44 Å
   Mn: 4 O at 1.66–1.73 Å
   Bi: 5 O at 2.11–2.48 Å
   O: 1 Mn at 1.73 Å, 2 Bi at 2.35–2.48 Å
   O: 1 Mn at 1.68 Å, 2 Ca at 2.39 Å
   O: 2 Bi at 2.11–2.16 Å, 2 Ca at 2.35–2.44 Å
   O: 1 Mn at 1.66 Å, 2 Ca at 2.40–2.43 Å
   O: 1 Mn at 1.72 Å, 1 Bi at 2.29 Å, 1 Ca at 2.42 Å
B) P2_1/c, 124.2 Å³ per formula unit, relative energy 34 meV/atom
   Ca: 6 O at 2.31–2.41 Å
   Mn: 4 O at 1.67–1.73 Å
   Bi: 6 O at 2.10–2.90 Å
   O: 1 Mn at 1.70 Å, 1 Ca at 2.34 Å, 1 Bi at 2.37 Å
   O: 1 Mn at 1.73 Å, 1 Bi at 2.24 Å, 1 Ca at 2.36 Å
   O: 1 Mn at 1.67 Å, 1 Ca at 2.32 Å, 1 Bi at 2.90 Å
   O: 2 Bi at 2.10–2.24 Å, 2 Ca at 2.35–2.41 Å
   O: 1 Mn at 1.68 Å, 1 Ca at 2.31 Å, 1 Bi at 2.58 Å


CaBiVO5 polymorphs (±1.2 kcal/mol)

a) Pbca, 117.1 Å³ per formula unit, relative energy 0.0 kcal/mol
   Ca: 7 O at 2.36–2.49 Å
   V: 4 O at 1.68–1.76 Å
   Bi: 5 O at 2.10–2.47 Å
   O: 1 V at 1.76 Å, 2 Bi at 2.28–2.47 Å
   O: 1 V at 1.70 Å, 2 Ca at 2.39 Å
   O: 2 Bi at 2.10–2.15 Å, 2 Ca at 2.36–2.49 Å
   O: 1 V at 1.68 Å, 2 Ca at 2.39–2.43 Å
   O: 1 V at 1.73 Å, 1 Bi at 2.34 Å, 1 Ca at 2.41 Å
b) P2_1/c, 127.4 Å³ per formula unit, relative energy 6.3 kcal/mol
   Ca: 6 O at 2.30–2.41 Å
   V: 4 O at 1.68–1.77 Å
   Bi: 6 O at 2.10–2.92 Å
   O: 1 V at 1.72 Å, 1 Ca at 2.35 Å, 1 Bi at 2.36 Å
   O: 1 V at 1.77 Å, 1 Bi at 2.20 Å, 1 Ca at 2.36 Å
   O: 1 V at 1.68 Å, 1 Ca at 2.31 Å, 1 Bi at 2.92 Å
   O: 2 Bi at 2.10–2.24 Å, 2 Ca at 2.36–2.41 Å
   O: 1 V at 1.69 Å, 1 Ca at 2.30 Å, 1 Bi at 2.68 Å